Lowest-energy products of mixtures of solids, 0 K (calculated)

CeCl3 + RuCl3: no products of lower energy found

EuSe + La2Se3: no products of lower energy found

Re2O7 + In2O3: no products of lower energy found

CaCl2 + LaCl3: no products of lower energy found

* * *

HgI2 + SrI2: no products of lower energy found

Ir2S3 + MgS: no products of lower energy found

CeBr3 + Be: no products of lower energy found

HfF4 + 4 Rb -> Hf + 4 RbF
Formation energies (kcal/mol): HfF4 −463.9; Rb 0.0; Hf 0.0; RbF −133.3.
ΔE = 1×(0.0) + 4×(−133.3) − 1×(−463.9) − 4×(0.0) ≈ −69 ± 4 kcal/mol

Y2S3 + Th -> ThS + 2 YS
Formation energies (kcal/mol): Y2S3 −280.9; Th 0.0; ThS −93.8; YS −105.4.
ΔE = 1×(−93.8) + 2×(−105.4) − 1×(−280.9) − 1×(0.0) ≈ −24 ± 12 kcal/mol

MoS2 + Ni: no products of lower energy found

3 OsO2 + 4 Sm -> 3 Os + 2 Sm2O3
Formation energies (kcal/mol): OsO2 −68.1; Sm 0.0; Os 0.0; Sm2O3 −434.5.
ΔE = 3×(0.0) + 2×(−434.5) − 3×(−68.1) − 4×(0.0) ≈ −665 ± 6 kcal/mol

CuO + Cr2O3 -> CuCr2O4
Formation energies (kcal/mol): CuO −37; Cr2O3 −271; CuCr2O4 −310.
ΔE = 1×(−310) − 1×(−37) − 1×(−271) = −2 ± 3 kcal/mol

* * *

3 HgS + 2 Ga ⟶ 3 Hg + Ga2S3
Formation energies (kJ/mol): HgS -48.6; Ga 0.0; Hg 0.0; Ga2S3 -418.4.
ΔE = 3×(0.0) + 1×(-418.4) − 3×(-48.6) − 2×(0.0) ≈ -273 ± 30 kJ/mol

Pr2Te3 + Cs2Te: no products of lower energy found

3 SbCl5 + 2 Tc ⟶ 3 SbCl3 + 2 TcCl3
Formation energies (kJ/mol): SbCl5 -469; Tc 0; SbCl3 -391; TcCl3 -311.
ΔE = 3×(-391) + 2×(-311) − 3×(-469) − 2×(0) = -388 ± 40 kJ/mol

BeO + WO3: no products of lower energy found

Lu2S3 + Na2S ⟶ 2 NaLuS2
Formation energies (kJ/mol): Lu2S3 -1127.9; Na2S -371.7; NaLuS2 -823.4.
ΔE = 2×(-823.4) − 1×(-1127.9) − 1×(-371.7) ≈ -147 ± 18 kJ/mol

ScI3 + CaI2: no products of lower energy found

SnCl4 + NbCl5: no products of lower energy found

TbI3 + PmI3: no products of lower energy found

* * *

CdF2 + TlF3: no products of lower energy found
Sm2Se3 + Sc ⟶ ScSe + 2 SmSe   -1.74 ± 0.2 eV
AlI3 + CoI2: no products of lower energy found
ZnCl2 + Ru: no products of lower energy found